Crystal structures (computed, from a machine-learned potential, ±0.05 eV per atom)

### V2TcFe
Space group Imm2 (No. 44), 8 atoms in the conventional cell
Cell: a = 2.995 Å, b = 4.146 Å, c = 8.384 Å
V ×2 at 0.5000 0.0000 0.0010; neighbours 4 Tc at 2.55–2.97 Å, 4 Fe at 2.56 Å, 6 V at 2.58–3.00 Å
V ×2 at 0.5000 0.5000 0.2503; neighbours 4 Tc at 2.56 Å, 4 Fe at 2.56–2.96 Å, 6 V at 2.58–3.00 Å
Fe ×2 at 0.0000 0.5000 0.0021; neighbours 8 V at 2.56–2.96 Å, 4 Tc at 2.61–2.92 Å, 2 Fe at 3.00 Å
Tc ×2 at 0.0000 0.0000 0.2467; neighbours 8 V at 2.55–2.97 Å, 4 Fe at 2.61–2.92 Å, 2 Tc at 3.00 Å
Volume 52.1 Å³ per formula unit, formation energy -0.63 eV per formula unit

### Zr2TcFe
Space group Fm-3m (No. 225), 16 atoms in the conventional cell
Cell: a = 6.443 Å
Zr ×8 at 0.7500 0.7500 0.7500; neighbours 4 Tc at 2.79 Å, 4 Fe at 2.79 Å, 6 Zr at 3.22 Å
Fe ×4 at 0.0000 0.0000 0.0000; neighbours 8 Zr at 2.79 Å, 6 Tc at 3.22 Å
Tc ×4 at 0.5000 0.0000 0.0000; neighbours 8 Zr at 2.79 Å, 6 Fe at 3.22 Å
Volume 66.9 Å³ per formula unit, formation energy -1.17 eV per formula unit
Same arrangement of atoms: Sc2PdCu, BaSr2Ca, MgMnIr2, Mg2IrPt

### FeTe
Space group P4/nmm (No. 129), 4 atoms in the conventional cell, origin choice 2
Cell: a = 3.658 Å, c = 6.488 Å
Fe ×2 at 0.2500 0.7500 0.0000; neighbours 4 Fe at 2.59 Å, 4 Te at 2.59 Å
Te ×2 at 0.7500 0.7500 0.7168; neighbours 4 Fe at 2.59 Å
Volume 43.4 Å³ per formula unit, formation energy -0.15 eV per formula unit
Same arrangement of atoms: CrSe

### Fe2Te3
Space group R-3c (No. 167), 30 atoms in the conventional cell
Cell: a = 6.646 Å, c = 15.736 Å
Fe ×12 at 0.0000 0.0000 0.1605; neighbours 6 Te at 2.55–2.57 Å, 1 Fe at 2.82 Å
Te ×18 at 0.3430 0.0096 0.5833; neighbours 4 Fe at 2.55–2.57 Å
Volume 100.3 Å³ per formula unit, formation energy -0.51 eV per formula unit
Same arrangement of atoms: Fe2S3

### FeTe2
Space group Pa-3 (No. 205), 12 atoms in the conventional cell
Cell: a = 6.236 Å
Fe ×4 at 0.5000 0.5000 0.0000; neighbours 6 Te at 2.58 Å
Te ×8 at 0.1305 0.8695 0.3695; neighbours 3 Fe at 2.58 Å, 1 Te at 2.82 Å
Volume 60.6 Å³ per formula unit, formation energy -0.64 eV per formula unit
Same arrangement of atoms: PdSb2, PdAs2, RuTe2, OsTe2

### FeTe2
Space group Pnnm (No. 58), 6 atoms in the conventional cell
Cell: a = 5.221 Å, b = 6.223 Å, c = 3.853 Å
Fe ×2 at 0.0000 0.5000 0.0000; neighbours 6 Te at 2.54 Å
Te ×4 at 0.2241 0.8624 0.0000; neighbours 3 Fe at 2.54 Å, 1 Te at 2.90 Å
Volume 62.6 Å³ per formula unit, formation energy -0.72 eV per formula unit

### V2FeTe4
Space group C2/m (No. 12), 14 atoms in the conventional cell
Cell: a = 14.006 Å, b = 3.624 Å, c = 6.597 Å, β = 116.20 °
V ×4 at 0.2434 0.5000 0.6858; neighbours 6 Te at 2.64–2.85 Å, 4 V at 3.12–3.62 Å, 1 Fe at 3.26 Å
Fe ×2 at 0.0000 0.0000 0.0000; neighbours 6 Te at 2.62–2.73 Å, 2 V at 3.26 Å
Te ×4 at 0.3976 0.5000 0.5585; neighbours 1 Fe at 2.62 Å, 3 V at 2.64 Å, 1 Te at 3.28 Å
Te ×4 at 0.1399 0.5000 0.9731; neighbours 2 Fe at 2.73 Å, 3 V at 2.79–2.85 Å
Volume 150.2 Å³ per formula unit, formation energy -2.39 eV per formula unit

### VFeTe
Space group F-43m (No. 216), 12 atoms in the conventional cell
Cell: a = 5.810 Å
V ×4 at 0.0000 0.0000 0.5000; neighbours 4 Fe at 2.52 Å, 6 Te at 2.91 Å
Fe ×4 at 0.7500 0.2500 0.2500; neighbours 4 Te at 2.52 Å, 4 V at 2.52 Å
Te ×4 at 0.0000 0.0000 0.0000; neighbours 4 Fe at 2.52 Å, 6 V at 2.91 Å
Volume 49.0 Å³ per formula unit, formation energy -0.32 eV per formula unit
Same arrangement of atoms: HfMnTl, LiMgAs, LiZnAs, TaRuBi